## Relaxed crystal structures (calculated, ±0.03 eV per atom)

TlMgScMo2O8
Space group P1 (No. 1), 13 atoms in the conventional cell
Cell: a = 5.223 Å, b = 5.628 Å, c = 8.059 Å, α = 71.00 °, β = 71.65 °, γ = 65.42 °
Mg ×1 at 0.7566 0.8606 0.3573
Sc ×1 at 0.9517 0.0256 0.9653
Tl ×1 at 0.4784 0.3435 0.6104
Mo ×1 at 0.1983 0.3071 0.1391
Mo ×1 at 0.7219 0.6718 0.8257
O ×1 at 0.9718 0.0984 0.2116
O ×1 at 0.5364 0.3222 0.9617
O ×1 at 0.9298 0.6609 0.1563
O ×1 at 0.0465 0.3781 0.8877
O ×1 at 0.7224 0.6588 0.6000
O ×1 at 0.3880 0.1497 0.3201
O ×1 at 0.9069 0.9232 0.7603
O ×1 at 0.3915 0.8584 0.9461
Volume 199.2 Å³ per formula unit, formation energy -28.63 eV per formula unit

TlMgScMo2O8
Space group P1 (No. 1), 13 atoms in the conventional cell
Cell: a = 5.426 Å, b = 5.552 Å, c = 7.443 Å, α = 87.60 °, β = 84.85 °, γ = 64.68 °
Mg ×1 at 0.2267 0.3361 0.7611
Sc ×1 at 0.0244 0.9806 0.9861
Tl ×1 at 0.9701 0.9877 0.5035
Mo ×1 at 0.6529 0.6690 0.7511
Mo ×1 at 0.3320 0.3366 0.2553
O ×1 at 0.8675 0.2931 0.8103
O ×1 at 0.3889 0.9870 0.8721
O ×1 at 0.9892 0.7087 0.8284
O ×1 at 0.0972 0.2326 0.1808
O ×1 at 0.3030 0.3276 0.4957
O ×1 at 0.5744 0.6926 0.5300
O ×1 at 0.2437 0.6639 0.1728
O ×1 at 0.6633 0.1178 0.1694
Volume 201.9 Å³ per formula unit, formation energy -28.59 eV per formula unit

Mg3Mo2Si3O12
Space group Ia-3d (No. 230), 160 atoms in the conventional cell
Cell: a = 11.820 Å
Mg ×24 at 0.6250 0.5000 0.7500
Si ×24 at 0.2500 0.6250 0.5000
Mo ×16 at 0.7500 0.2500 0.2500
O ×96 at 0.8380 0.5355 0.0585
Volume 206.4 Å³ per formula unit, formation energy -53.92 eV per formula unit

Sr2MgMoO6
Space group Fm-3m (No. 225), 40 atoms in the conventional cell
Cell: a = 7.857 Å
Sr ×8 at 0.2500 0.2500 0.2500
Mg ×4 at 0.5000 0.5000 0.5000
Mo ×4 at 0.5000 0.0000 0.5000
O ×24 at 0.2419 0.5000 0.5000
Volume 121.3 Å³ per formula unit, formation energy -29.08 eV per formula unit

Sr6MgMo3O14
Space group Amm2 (No. 38), 48 atoms in the conventional cell
Cell: a = 5.536 Å, b = 5.537 Å, c = 20.592 Å
Sr ×2 at 0.0000 0.0000 0.5051
Sr ×2 at 0.5000 0.5000 0.5050
Sr ×2 at 0.0000 0.5000 0.8127
Sr ×2 at 0.5000 0.0000 0.8121
Sr ×2 at 0.5000 0.5000 0.6844
Sr ×2 at 0.0000 0.0000 0.6843
Mg ×2 at 0.5000 0.0000 0.6006
Mo ×2 at 0.0000 0.5000 0.5955
Mo ×2 at 0.0000 0.0000 0.9028
Mo ×2 at 0.5000 0.5000 0.9044
O ×8 at 0.2434 0.7434 0.5949
O ×8 at 0.2501 0.2514 0.9033
O ×2 at 0.0000 0.5000 0.6931
O ×2 at 0.5000 0.0000 0.6992
O ×2 at 0.5000 0.5000 0.8049
O ×2 at 0.0000 0.0000 0.8042
O ×2 at 0.5000 0.5000 0.9978
O ×2 at 0.0000 0.5000 0.5006
Volume 315.6 Å³ per formula unit, formation energy -67.55 eV per formula unit

SrMgMoO3
Space group P1 (No. 1), 6 atoms in the conventional cell
Cell: a = 4.282 Å, b = 4.367 Å, c = 4.412 Å, α = 76.42 °, β = 80.02 °, γ = 78.27 °
Sr ×1 at 0.6166 0.6138 0.6034
Mg ×1 at 0.2745 0.2880 0.2326
Mo ×1 at 0.9819 0.9442 0.9747
O ×1 at 0.4659 0.0618 0.8928
O ×1 at 0.8547 0.4445 0.0758
O ×1 at 0.0731 0.9143 0.4873
Volume 77.8 Å³ per formula unit, formation energy -10.64 eV per formula unit

Sr2MgMoO4
Space group Cm (No. 8), 16 atoms in the conventional cell
Cell: a = 17.908 Å, b = 3.843 Å, c = 3.851 Å, β = 91.70 °
Sr ×2 at 0.1754 0.0000 0.3812
Sr ×2 at 0.3231 0.5000 0.8815
Mg ×2 at 0.4477 0.0000 0.3885
Mo ×2 at 0.0074 0.0000 0.8947
O ×2 at 0.0065 0.0000 0.3948
O ×2 at 0.0031 0.5000 0.8961
O ×2 at 0.1953 0.5000 0.7933
O ×2 at 0.3383 0.0000 0.3699
Volume 132.5 Å³ per formula unit, formation energy -17.70 eV per formula unit

Sr2MgMo2O6
Space group P1 (No. 1), 11 atoms in the conventional cell
Cell: a = 5.458 Å, b = 5.702 Å, c = 5.857 Å, α = 115.03 °, β = 112.85 °, γ = 90.61 °
Sr ×1 at 0.8256 0.2481 0.5606
Sr ×1 at 0.1966 0.6340 0.3426
Mg ×1 at 0.4933 0.9808 0.9310
Mo ×1 at 0.4956 0.4728 0.9221
Mo ×1 at 0.0132 0.0104 0.0309
O ×1 at 0.3196 0.2490 0.4861
O ×1 at 0.6639 0.8562 0.6635
O ×1 at 0.7825 0.3072 0.1362
O ×1 at 0.2235 0.2184 0.9231
O ×1 at 0.7796 0.8176 0.1406
O ×1 at 0.2065 0.7057 0.8634
Volume 148.8 Å³ per formula unit, formation energy -23.79 eV per formula unit


## Mg14QMo in Amm2 (No. 38): Q = Ti, Zr and Hf (±0.05 eV per atom)

Mg14TiMo: a 10.058 Å; b 6.084 Å; c 11.030 Å; volume per formula unit 337.5 Å³; shortest distance from Q 2.99 Å; energy of formation 2.11 eV per formula unit. Mg14ZrMo: a 10.143 Å; b 6.082 Å; c 11.171 Å; volume per formula unit 344.6 Å³; shortest distance from Q 3.04 Å; energy of formation 1.80 eV per formula unit. Mg14HfMo: a 10.141 Å; b 6.066 Å; c 11.140 Å; volume per formula unit 342.7 Å³; shortest distance from Q 3.03 Å; energy of formation 1.98 eV per formula unit.